## Relaxed crystal structures (computed, ±0.7 kcal/mol per atom)

### Cr3WO8
Space group Cc (No. 9), 48 atoms in the conventional cell
Cell: a = 5.795 Å, b = 10.174 Å, c = 9.020 Å, β = 90.93 °
Cr ×4 at 0.9967 0.1761 0.7918; neighbours 6 O at 1.94–2.03 Å
Cr ×4 at 0.7649 0.4262 0.7719; neighbours 6 O at 1.81–2.18 Å
Cr ×4 at 0.2420 0.4216 0.7905; neighbours 6 O at 1.93–2.03 Å
W ×4 at 0.0061 0.3227 0.5034; neighbours 6 O at 1.81–2.13 Å
O ×4 at 0.0018 0.1667 0.4070; neighbours 1 W at 1.81 Å, 2 Cr at 2.03–2.18 Å
O ×4 at 0.7800 0.2683 0.6563; neighbours 2 Cr at 1.92–1.98 Å, 1 W at 2.00 Å
O ×4 at 0.9839 0.3439 0.8943; neighbours 3 Cr at 1.87–1.95 Å
O ×4 at 0.0052 0.0036 0.6993; neighbours 3 Cr at 1.81–1.94 Å
O ×4 at 0.7672 0.4070 0.4017; neighbours 1 W at 1.86 Å, 2 Cr at 2.03–2.06 Å
O ×4 at 0.2146 0.2665 0.6633; neighbours 1 W at 1.95 Å, 2 Cr at 1.96 Å
O ×4 at 0.9972 0.4824 0.6554; neighbours 2 Cr at 1.81–1.96 Å, 1 W at 2.13 Å
O ×4 at 0.2408 0.4095 0.4072; neighbours 1 W at 1.85 Å, 2 Cr at 2.01 Å
Volume 132.9 Å³ per formula unit, formation energy −585 kcal/mol

### CrWO3
Space group Cm (No. 8), 10 atoms in the conventional cell
Cell: a = 6.429 Å, b = 6.928 Å, c = 5.191 Å, β = 122.84 °
Cr ×2 at 0.2712 0.5000 0.4118; neighbours 3 O at 1.96–2.02 Å, 1 W at 2.79 Å
W ×2 at 0.7754 0.5000 0.6371; neighbours 3 O at 1.76 Å, 1 Cr at 2.79 Å
O ×4 at 0.7663 0.2798 0.4592; neighbours 1 W at 1.77 Å, 1 Cr at 1.96 Å
O ×2 at 0.9227 0.5000 0.0388; neighbours 1 W at 1.76 Å, 1 Cr at 2.02 Å
Volume 97.1 Å³ per formula unit, formation energy −171 kcal/mol

### CrWO4
Space group C2/m (No. 12), 24 atoms in the conventional cell
Cell: a = 9.242 Å, b = 5.812 Å, c = 4.630 Å, β = 91.99 °
Cr ×4 at 0.7597 0.5000 0.4903; neighbours 6 O at 1.96 Å
W ×4 at 0.0000 0.2283 0.0000; neighbours 6 O at 1.90–2.02 Å, 1 W at 2.65 Å
O ×4 at 0.8876 0.0000 0.2160; neighbours 1 Cr at 1.96 Å, 2 W at 1.98 Å
O ×4 at 0.9064 0.5000 0.1920; neighbours 1 Cr at 1.97 Å, 2 W at 2.02 Å
O ×8 at 0.6472 0.7445 0.2962; neighbours 1 W at 1.90 Å, 2 Cr at 1.96 Å
Volume 62.1 Å³ per formula unit, formation energy −314 kcal/mol

### Cr2W3O12
Space group R-3 (No. 148), 102 atoms in the conventional cell
Cell: a = 9.196 Å, c = 23.474 Å
Cr ×6 at 0.6667 0.3333 0.1932; neighbours 6 O at 1.94–1.96 Å
Cr ×6 at 0.3333 0.6667 0.3087; neighbours 6 O at 1.95–1.96 Å
W ×18 at 0.3853 0.0528 0.0829; neighbours 4 O at 1.77 Å
O ×18 at 0.5055 0.1495 0.1446; neighbours 1 W at 1.77 Å, 1 Cr at 1.96 Å
O ×18 at 0.1784 0.0138 0.0924; neighbours 1 W at 1.77 Å, 1 Cr at 1.94 Å
O ×18 at 0.3864 0.8630 0.0709; neighbours 1 W at 1.77 Å, 1 Cr at 1.95 Å
O ×18 at 0.7183 0.5267 0.0242; neighbours 1 W at 1.77 Å, 1 Cr at 1.96 Å
Volume 286.5 Å³ per formula unit, formation energy −862 kcal/mol